Crystal structures (computed, machine-learned potential, ±5 kJ/mol per atom)

### Er2Fe14Al3
Space group P6_3/mmc (No. 194), 38 atoms in the conventional cell
Cell: a = 8.527 Å, c = 8.268 Å
Er ×2 at 0.0000 0.0000 0.7500
Er ×2 at 0.3333 0.6667 0.2500
Al ×6 at 0.5000 0.5000 0.0000
Fe ×4 at 0.3333 0.6667 0.8895
Fe ×12 at 0.3224 0.3575 0.7500
Fe ×12 at 0.1650 0.8350 0.0174
Volume 260.3 Å³ per formula unit, formation energy -157 kJ/mol

### BaPd2S4
Space group P2_1/m (No. 11), 14 atoms in the conventional cell
Cell: a = 6.634 Å, b = 6.735 Å, c = 7.237 Å, β = 110.19 °
Ba ×2 at 0.2164 0.7500 0.0073
Pd ×2 at 0.5000 0.0000 0.5000
Pd ×2 at 0.9803 0.7500 0.4879
S ×2 at 0.7044 0.7500 0.9912
S ×2 at 0.5303 0.2500 0.2892
S ×4 at 0.1284 0.9950 0.3498
Volume 151.8 Å³ per formula unit, formation energy -671 kJ/mol

### Mn2Al3Si3O14
Space group P2_1/m (No. 11), 44 atoms in the conventional cell
Cell: a = 7.823 Å, b = 5.805 Å, c = 9.743 Å, β = 105.24 °
Mn ×2 at 0.1889 0.2500 0.8273
Mn ×2 at 0.2778 0.2500 0.1941
Al ×2 at 0.0000 0.5000 0.5000
Al ×2 at 0.5000 0.5000 0.0000
Al ×2 at 0.5000 0.5000 0.5000
Si ×2 at 0.7045 0.2500 0.2980
Si ×2 at 0.8576 0.2500 0.9977
Si ×2 at 0.7849 0.2500 0.6878
O ×2 at 0.5503 0.2500 0.1447
O ×4 at 0.8330 0.4737 0.3174
O ×2 at 0.5963 0.2500 0.4209
O ×2 at 0.9101 0.2500 0.5786
O ×2 at 0.1540 0.2500 0.4564
O ×2 at 0.0209 0.2500 0.1274
O ×4 at 0.3407 0.9684 0.3277
O ×2 at 0.4285 0.2500 0.8768
O ×4 at 0.7350 0.4837 0.9922
O ×2 at 0.3451 0.2500 0.5420
O ×2 at 0.9279 0.2500 0.8462
Volume 213.4 Å³ per formula unit, formation energy -5962 kJ/mol

### CaB2H2
Space group P2_1/m (No. 11), 20 atoms in the conventional cell
Cell: a = 3.902 Å, b = 3.233 Å, c = 15.138 Å, β = 91.40 °
Ca ×2 at 0.5477 0.2500 0.1252
Ca ×2 at 0.4894 0.2500 0.6248
B ×2 at 0.0598 0.2500 0.9886
B ×2 at 0.9397 0.2500 0.4879
B ×2 at 0.0360 0.2500 0.7613
B ×2 at 0.0865 0.2500 0.2621
H ×2 at 0.3933 0.2500 0.2852
H ×2 at 0.3432 0.2500 0.7843
H ×2 at 0.3630 0.2500 0.9659
H ×2 at 0.6334 0.2500 0.4642
Volume 47.7 Å³ per formula unit, formation energy -127 kJ/mol

### MgRh2V2O8
Space group P1 (No. 1), 13 atoms in the conventional cell
Cell: a = 5.474 Å, b = 5.528 Å, c = 5.694 Å, α = 102.31 °, β = 108.18 °, γ = 116.69 °
Mg ×1 at 0.7548 0.2535 0.0181
V ×1 at 0.7114 0.2099 0.4913
V ×1 at 0.9929 0.9172 0.9302
Rh ×1 at 0.2534 0.7603 0.5040
Rh ×1 at 0.4735 0.5122 0.0065
O ×1 at 0.4264 0.1976 0.1587
O ×1 at 0.9396 0.7128 0.1573
O ×1 at 0.0084 0.3159 0.3752
O ×1 at 0.5344 0.7989 0.3341
O ×1 at 0.9606 0.6754 0.6645
O ×1 at 0.4800 0.2207 0.6728
O ×1 at 0.0111 0.2445 0.8395
O ×1 at 0.5725 0.8121 0.8477
Volume 133.0 Å³ per formula unit, formation energy -2353 kJ/mol

### WH4NCl6
Space group C2/c (No. 15), 48 atoms in the conventional cell
Cell: a = 11.618 Å, b = 6.131 Å, c = 11.757 Å, β = 100.58 °
H ×8 at 0.0265 0.0030 0.3210
H ×8 at 0.0685 0.1947 0.2358
W ×4 at 0.2500 0.2500 0.0000
N ×4 at 0.5000 0.5991 0.2500
Cl ×8 at 0.0800 0.6014 0.3960
Cl ×8 at 0.1470 0.9379 0.0334
Cl ×8 at 0.2099 0.4089 0.1693
Volume 205.8 Å³ per formula unit, formation energy -941 kJ/mol